Relaxed crystal structure (computed, ±0.7 kcal/mol per atom)

### HeSiO2
Space group R-3c (No. 167), 48 atoms in the conventional cell
Cell: a = 5.124 Å, c = 25.637 Å
He ×12 at 0.6667 0.3333 0.0154
Si ×12 at 0.6667 0.3333 0.2710; neighbours 4 O at 1.60 Å
O ×6 at 0.6667 0.3333 0.3333; neighbours 2 Si at 1.60 Å
O ×18 at 0.5596 0.5596 0.2500; neighbours 2 Si at 1.60 Å
Volume 48.6 Å³ per formula unit, formation energy −218 kcal/mol


### Cs2TeOF4
Space group Cmcm (No. 63), 32 atoms in the conventional cell
Cell: a = 6.622 Å, b = 14.254 Å, c = 7.155 Å
Cs ×4; neighbours 8 F at 2.91–3.34 Å, 1 O at 2.98 Å
Cs ×4; neighbours 8 F at 3.15–3.21 Å, 4 O at 3.33–3.58 Å
Te ×4; neighbours 1 O at 1.79 Å, 4 F at 2.06 Å
O ×4; neighbours 1 Te at 1.79 Å, 5 Cs at 2.98–3.58 Å
F ×16; neighbours 1 Te at 2.06 Å, 4 Cs at 2.91–3.34 Å
Volume 168.8 Å³ per formula unit, formation energy −452 kcal/mol